Solid-state reactions, energies at 0 K (computed)

3 Ag2S + 2 AlCl3 ⟶ 6 AgCl + Al2S3
Formation energies (eV): Ag2S -0.309; AlCl3 -7.366; AgCl -1.321; Al2S3 -6.615.
ΔE = 6×(-1.321) + 1×(-6.615) − 3×(-0.309) − 2×(-7.366) ≈ 1.12 ± 0.4 eV

Rb2S + SrTe ⟶ Rb2Te + SrS
Formation energies (eV): Rb2S -3.64; SrTe -4.04; Rb2Te -3.52; SrS -4.97.
ΔE = 1×(-3.52) + 1×(-4.97) − 1×(-3.64) − 1×(-4.04) = -0.81 ± 0.15 eV

3 Ag2Te + 2 GaI3 ⟶ 6 AgI + Ga2Te3
Formation energies (eV): Ag2Te -0.3415; GaI3 -2.3300; AgI -0.6455; Ga2Te3 -2.0443.
ΔE = 6×(-0.6455) + 1×(-2.0443) − 3×(-0.3415) − 2×(-2.3300) ≈ -0.23 ± 0.5 eV

NaCl + CsBr ⟶ NaBr + CsCl
Formation energies (eV): NaCl -4.278; CsBr -4.146; NaBr -3.680; CsCl -4.601.
ΔE = 1×(-3.680) + 1×(-4.601) − 1×(-4.278) − 1×(-4.146) ≈ 0.14 ± 0.03 eV

YBr3 + LuI3 → YI3 + LuBr3   -2 ± 1.3 kcal/mol
2 Nd2Se3 + 3 HfBr4 → 4 NdBr3 + 3 HfSe2   -107 ± 17 kcal/mol
BeI2 + BaS → BeS + BaI2   -44 ± 3 kcal/mol
3 Na2Se + Sr3N2 → 2 Na3N + 3 SrSe   40 ± 11 kcal/mol
3 SrO + 2 GaF3 → 3 SrF2 + Ga2O3   -178 ± 5 kcal/mol
2 Lu2Te3 + 3 ZrSe2 → 2 Lu2Se3 + 3 ZrTe2   -22 ± 13 kcal/mol

Li2O + CaS -> Li2S + CaO   -0.06 ± 0.11 eV
2 Gd2O3 + Hf3N4 -> 4 GdN + 3 HfO2   1.59 ± 0.6 eV
Li2Se + 2 AgF -> 2 LiF + Ag2Se   -4.69 ± 0.2 eV
3 BaS + 2 LaI3 -> 3 BaI2 + La2S3   -2.75 ± 0.3 eV
AlCl3 + NdF3 -> AlF3 + NdCl3   -1.48 ± 0.06 eV
3 Rb2Se + 2 GaF3 -> 6 RbF + Ga2Se3   -3.61 ± 0.5 eV

2 GaBr3 + Y2O3 = Ga2O3 + 2 YBr3
Formation energies (kcal/mol): GaBr3 −89; Y2O3 −460; Ga2O3 −263; YBr3 −199.
ΔE = 1×(−263) + 2×(−199) − 2×(−89) − 1×(−460) = −23 ± 5 kcal/mol

3 RbF + LuI3 = 3 RbI + LuF3
Formation energies (kcal/mol): RbF −133.3; LuI3 −133.3; RbI −79.7; LuF3 −402.3.
ΔE = 3×(−79.7) + 1×(−402.3) − 3×(−133.3) − 1×(−133.3) ≈ −108 ± 1.7 kcal/mol

2 GaBr3 + Gd2S3 = Ga2S3 + 2 GdBr3
Formation energies (kcal/mol): GaBr3 −89.2; Gd2S3 −276.1; Ga2S3 −100.0; GdBr3 −193.8.
ΔE = 1×(−100.0) + 2×(−193.8) − 2×(−89.2) − 1×(−276.1) ≈ −33 ± 7 kcal/mol

K2Se + 2 RbI = 2 KI + Rb2Se
Formation energies (kcal/mol): K2Se −88.6; RbI −79.7; KI −78.6; Rb2Se −86.4.
ΔE = 2×(−78.6) + 1×(−86.4) − 1×(−88.6) − 2×(−79.7) ≈ 4 ± 5 kcal/mol

3 BaF2 + 2 YCl3 = 3 BaCl2 + 2 YF3
Formation energies (kcal/mol): BaF2 −290.13; YCl3 −243.29; BaCl2 −206.76; YF3 −414.50.
ΔE = 3×(−206.76) + 2×(−414.50) − 3×(−290.13) − 2×(−243.29) ≈ −92 ± 3 kcal/mol

3 BaO + 2 YF3 = 3 BaF2 + Y2O3
Formation energies (kcal/mol): BaO −132.1; YF3 −414.5; BaF2 −290.1; Y2O3 −459.8.
ΔE = 3×(−290.1) + 1×(−459.8) − 3×(−132.1) − 2×(−414.5) ≈ −105 ± 5 kcal/mol

3 SrSe + 2 NdBr3 = 3 SrBr2 + Nd2Se3
Formation energies (kcal/mol): SrSe −110; NdBr3 −201; SrBr2 −170; Nd2Se3 −254.
ΔE = 3×(−170) + 1×(−254) − 3×(−110) − 2×(−201) = −32 ± 10 kcal/mol

2 RbI + CaF2 = 2 RbF + CaI2
Formation energies (kcal/mol): RbI −79.7; CaF2 −294.6; RbF −133.3; CaI2 −128.4.
ΔE = 2×(−133.3) + 1×(−128.4) − 2×(−79.7) − 1×(−294.6) ≈ 59 ± 1.2 kcal/mol

Na2O + Ag2S = Na2S + Ag2O
Formation energies (kcal/mol): Na2O −99; Ag2S −7; Na2S −89; Ag2O −8.
ΔE = 1×(−89) + 1×(−8) − 1×(−99) − 1×(−7) = 9 ± 3 kcal/mol

Rb2O + BeBr2 = 2 RbBr + BeO
Formation energies (kcal/mol): Rb2O −77; BeBr2 −85; RbBr −93; BeO −146.
ΔE = 2×(−93) + 1×(−146) − 1×(−77) − 1×(−85) = −170 ± 2 kcal/mol